## Polymorphs of Cd3Se4 (calculated, ±1.1 kcal/mol)

1) Cm, 226.7 Å³ per formula unit, energy above the lowest 30.9 kcal/mol; a = 21.450 Å, b = 9.129 Å, c = 9.898 Å, β = 110.7 °
   Cd: 3 to 5 Se at 2.48–3.23 Å
   Se: 2 to 4 Cd at 2.48–3.23 Å, 0 to 1 Se at 2.37–2.40 Å
2) P1, 226.6 Å³ per formula unit, energy above the lowest 30.9 kcal/mol; a = 9.133 Å, b = 9.893 Å, c = 11.652 Å, α = 108.9 °, β = 113.0 °, γ = 90.1 °
   Cd: 3 to 5 Se at 2.48–3.24 Å
   Se: 2 to 4 Cd at 2.48–3.24 Å, 0 to 1 Se at 2.37–2.40 Å
3) P1, 184.2 Å³ per formula unit, energy above the lowest 0.0 kcal/mol; a = 8.155 Å, b = 8.760 Å, c = 11.308 Å, α = 68.9 °, β = 77.8 °, γ = 85.1 °
   Cd: 4 to 5 Se at 2.52–3.16 Å
   Se: 0 to 1 Se at 2.40 Å, 3 to 4 Cd at 2.52–3.16 Å

## Reaction energies between solids at 0 K

2 CdSe + HfTe2 -> 2 CdTe + HfSe2   -72 ± 20 kJ/mol
2 KCl + Cs2Se -> K2Se + 2 CsCl   -11 ± 20 kJ/mol
2 LiI + Na2Se -> Li2Se + 2 NaI   -89 ± 20 kJ/mol
Na2O + CdTe -> Na2Te + CdO   -62 ± 14 kJ/mol

3 CdSe + 2 GaBr3 = 3 CdBr2 + Ga2Se3   -91 ± 40 kJ/mol
K2S + CdSe = K2Se + CdS   -17 ± 14 kJ/mol